## Relaxed crystal structures (calculated, ±0.7 kcal/mol per atom)

Ho4CrSe7
Space group P1 (No. 1), 12 atoms in the conventional cell
Cell: a = 3.939 Å, b = 6.735 Å, c = 11.828 Å, α = 105.55 °, β = 90.57 °, γ = 105.88 °
Ho ×1 at 0.3203 0.6312 0.2199
Ho ×1 at 0.6981 0.3952 0.8070
Ho ×1 at 0.0093 0.0148 0.0064
Ho ×1 at 0.8671 0.7605 0.5647
Cr ×1 at 0.1128 0.2240 0.4253
Se ×1 at 0.2465 0.4974 0.6369
Se ×1 at 0.7478 0.4512 0.3509
Se ×1 at 0.6699 0.3401 0.0532
Se ×1 at 0.3482 0.6914 0.9491
Se ×1 at 0.9679 0.9443 0.2257
Se ×1 at 0.0446 0.0749 0.7824
Se ×1 at 0.4676 0.9750 0.4784
Volume 289.6 Å³ per formula unit, formation energy -519 kcal/mol

BaCaZr2O6
Space group Imm2 (No. 44), 20 atoms in the conventional cell
Cell: a = 5.844 Å, b = 8.145 Å, c = 5.801 Å
Ba ×2 at 0.5000 0.0000 0.9979
Ca ×2 at 0.5000 0.5000 0.0242
Zr ×4 at 0.0000 0.2494 0.0016
O ×2 at 0.0000 0.0000 0.1054
O ×2 at 0.0000 0.5000 0.9416
O ×8 at 0.7341 0.7051 0.2319
Volume 138.1 Å³ per formula unit, formation energy -836 kcal/mol

SmS2
Space group P4/nmm (No. 129), 6 atoms in the conventional cell, origin choice 2
Cell: a = 3.892 Å, c = 7.981 Å
Sm ×2 at 0.7500 0.7500 0.7246
S ×2 at 0.7500 0.2500 0.0000
S ×2 at 0.7500 0.7500 0.3659
Volume 60.4 Å³ per formula unit, formation energy -135 kcal/mol
Same arrangement of atoms: CeS2, TmS2, TbS2, CeSe2

LaY3Ti4O12
Space group Pm (No. 6), 20 atoms in the conventional cell
Cell: a = 5.371 Å, b = 7.604 Å, c = 5.736 Å, β = 90.24 °
La ×1 at 0.4791 0.5000 0.5659
Y ×1 at 0.0225 0.5000 0.0738
Y ×1 at 0.5246 0.0000 0.4199
Y ×1 at 0.9795 0.0000 0.9285
Ti ×2 at 0.0017 0.7555 0.4995
Ti ×2 at 0.4983 0.2474 0.9981
O ×2 at 0.1827 0.6979 0.8160
O ×2 at 0.3009 0.2965 0.2971
O ×2 at 0.8042 0.1893 0.1939
O ×2 at 0.6927 0.8096 0.6902
O ×1 at 0.6179 0.5000 0.9793
O ×1 at 0.9080 0.5000 0.4599
O ×1 at 0.3800 0.0000 0.0370
O ×1 at 0.1274 0.0000 0.5460
Volume 234.3 Å³ per formula unit, formation energy -1643 kcal/mol

Cu3Y8Si3S21
Space group P2_1 (No. 4), 70 atoms in the conventional cell
Cell: a = 9.548 Å, b = 17.507 Å, c = 9.628 Å, β = 118.32 °
Y ×2 at 0.6448 0.2557 0.3736
Y ×2 at 0.6370 0.5787 0.3584
Y ×2 at 0.6477 0.9263 0.3828
Y ×2 at 0.7290 0.2528 0.8720
Y ×2 at 0.7251 0.5916 0.8606
Y ×2 at 0.8714 0.0873 0.2341
Y ×2 at 0.8749 0.4190 0.2166
Y ×2 at 0.8669 0.7647 0.2217
Cu ×2 at 0.5200 0.1776 0.9995
Cu ×2 at 0.4996 0.5299 0.9793
Cu ×2 at 0.5366 0.8810 0.9721
Si ×2 at 0.1721 0.2820 0.3280
Si ×2 at 0.1560 0.6136 0.3268
Si ×2 at 0.1630 0.9509 0.3255
S ×2 at 0.7642 0.2345 0.1665
S ×2 at 0.7566 0.5634 0.1497
S ×2 at 0.7639 0.9118 0.1752
S ×2 at 0.9342 0.1674 0.5333
S ×2 at 0.9247 0.4969 0.5256
S ×2 at 0.9206 0.8306 0.5287
S ×2 at 0.8295 0.3297 0.6731
S ×2 at 0.8259 0.6602 0.6609
S ×2 at 0.8327 0.9951 0.6767
S ×2 at 0.6488 0.0921 0.9212
S ×2 at 0.6249 0.3978 0.9083
S ×2 at 0.6290 0.7389 0.9134
S ×2 at 0.9819 0.1658 0.9006
S ×2 at 0.9711 0.4985 0.9002
S ×2 at 0.9666 0.8267 0.9017
S ×2 at 0.3926 0.2261 0.7481
S ×2 at 0.3958 0.5763 0.7278
S ×2 at 0.3718 0.9026 0.7232
S ×2 at 0.4071 0.3232 0.4353
S ×2 at 0.3860 0.6632 0.4071
S ×2 at 0.3951 0.9972 0.4135
Volume 708.4 Å³ per formula unit, formation energy -1301 kcal/mol

NaMnTe2
Space group P3m1 (No. 156), 4 atoms in the conventional cell
Cell: a = 4.194 Å, c = 8.055 Å
Na ×1 at 0.3333 0.6667 0.9773
Mn ×1 at 0.6667 0.3333 0.3949
Te ×1 at 0.6667 0.3333 0.7228
Te ×1 at 0.0000 0.0000 0.2390
Volume 122.7 Å³ per formula unit, formation energy -50 kcal/mol
Same arrangement of atoms: LiMnTe2, NaMnSe2